Crystal structures (calculated, ±5 kJ/mol per atom)

### NdAsO2
Space group I-4 (No. 82), 32 atoms in the conventional cell
Cell: a = 7.003 Å, c = 11.210 Å
Nd ×8 at 0.2432 0.1106 0.3697
As ×8 at 0.7321 0.3736 0.3967
O ×8 at 0.0659 0.7958 0.4122
O ×8 at 0.1859 0.4273 0.6598
Volume 68.7 Å³ per formula unit, formation energy -884 kJ/mol

---

### NdAsO4
Space group P2_1/c (No. 14), 24 atoms in the conventional cell
Cell: a = 6.655 Å, b = 7.069 Å, c = 8.228 Å, β = 126.29 °
Nd ×4 at 0.1839 0.8482 0.7808
As ×4 at 0.3106 0.1625 0.1971
O ×4 at 0.3925 0.7867 0.6154
O ×4 at 0.1738 0.5042 0.7468
O ×4 at 0.6534 0.6070 0.4833
O ×4 at 0.1066 0.1563 0.6074
Volume 78.0 Å³ per formula unit, formation energy -1560 kJ/mol

---

### NdRuAsO
Space group P4/nmm (No. 129), 8 atoms in the conventional cell, origin choice 2
Cell: a = 4.058 Å, c = 8.204 Å
Nd ×2 at 0.2500 0.2500 0.6384
As ×2 at 0.2500 0.2500 0.1609
Ru ×2 at 0.2500 0.7500 0.0000
O ×2 at 0.2500 0.7500 0.5000
Volume 67.5 Å³ per formula unit, formation energy -785 kJ/mol

---

### NdOs4As12
Space group Im-3 (No. 204), 34 atoms in the conventional cell
Cell: a = 8.510 Å
Nd ×2 at 0.0000 0.0000 0.0000
As ×24 at 0.3518 0.5000 0.8487
Os ×8 at 0.2500 0.2500 0.7500
Volume 308.2 Å³ per formula unit, formation energy -680 kJ/mol

---

NdPdAs
Space group P6/mmm (No. 191), 6 atoms in the conventional cell
Cell: a = 4.471 Å, c = 7.485 Å
Nd ×2 at 0.0000 0.0000 0.2457; neighbours 6 Pd at 3.17 Å, 6 As at 3.21 Å, 8 Nd at 3.68–4.47 Å
As ×2 at 0.6667 0.3333 0.5000; neighbours 3 As at 2.58 Å, 6 Nd at 3.21 Å
Pd ×2 at 0.3333 0.6667 0.0000; neighbours 3 Pd at 2.58 Å, 6 Nd at 3.17 Å
Volume 64.8 Å³ per formula unit, formation energy -225 kJ/mol

NdPdAs
Space group P6_3mc (No. 186), 6 atoms in the conventional cell
Cell: a = 4.322 Å, c = 7.653 Å
Nd ×2 at 0.0000 0.0000 0.4995; neighbours 6 As at 3.11–3.18 Å, 6 Pd at 3.12–3.17 Å, 8 Nd at 3.83–4.32 Å
As ×2 at 0.6667 0.3333 0.2560; neighbours 3 Pd at 2.50 Å, 6 Nd at 3.11–3.18 Å
Pd ×2 at 0.3333 0.6667 0.2438; neighbours 3 As at 2.50 Å, 6 Nd at 3.12–3.17 Å
Volume 61.9 Å³ per formula unit, formation energy -393 kJ/mol
Same arrangement of atoms: CePdSb, LaPdSb, PrPtSb

NdPd2As2
Space group I4/mmm (No. 139), 10 atoms in the conventional cell
Cell: a = 4.230 Å, c = 10.285 Å
Nd ×2 at 0.0000 0.0000 0.0000; neighbours 10 As at 3.23–3.92 Å, 8 Pd at 3.33 Å, 4 Nd at 4.23 Å
As ×4 at 0.5000 0.5000 0.1185; neighbours 1 As at 2.44 Å, 4 Pd at 2.51 Å, 5 Nd at 3.23–3.92 Å
Pd ×4 at 0.5000 0.0000 0.2500; neighbours 4 As at 2.51 Å, 4 Pd at 2.99 Å, 4 Nd at 3.33 Å
Volume 92.0 Å³ per formula unit, formation energy -470 kJ/mol
Same arrangement of atoms: GdFe2Si2, LaAu2Si2, NpNi2Si2, ThPd2Ge2